# Relaxed crystal structure (calculated, from a machine-learned potential, ±0.7 kcal/mol per atom)

Li2FeP2O8
Space group Pca2_1 (No. 29), 104 atoms in the conventional cell
Cell: a = 8.870 Å, b = 9.005 Å, c = 13.122 Å
Li ×4 at 0.2859 0.7077 0.3735
Li ×4 at 0.5456 0.5203 0.3743
Li ×4 at 0.2936 0.1959 0.1238
Li ×4 at 0.9498 0.0292 0.6259
Fe ×4 at 0.3954 0.6110 0.1236
Fe ×4 at 0.3910 0.1063 0.3738
P ×4 at 0.4327 0.6731 0.7168
P ×4 at 0.8101 0.5918 0.4922
P ×4 at 0.0634 0.1810 0.2788
P ×4 at 0.8184 0.0931 0.0135
O ×4 at 0.7921 0.7580 0.4805
O ×4 at 0.4982 0.7213 0.3586
O ×4 at 0.0346 0.7254 0.3263
O ×4 at 0.2541 0.6651 0.7188
O ×4 at 0.7796 0.5524 0.0914
O ×4 at 0.9775 0.5486 0.5162
O ×4 at 0.4960 0.5111 0.7157
O ×4 at 0.7647 0.5029 0.4013
O ×4 at 0.8029 0.2684 0.0294
O ×4 at 0.9939 0.2324 0.6339
O ×4 at 0.0202 0.2402 0.1658
O ×4 at 0.2640 0.1788 0.7747
O ×4 at 0.7726 0.0707 0.4159
O ×4 at 0.9825 0.0545 0.9930
O ×4 at 0.0013 0.0225 0.2764
O ×4 at 0.7630 0.0128 0.1057
Volume 131.0 Å³ per formula unit, formation energy -677 kcal/mol